Crystal structures (calculated, ±5 kJ/mol per atom)

### Rb2NaScBr6
Space group Fm-3m (No. 225), 40 atoms in the conventional cell
Cell: a = 10.866 Å
Rb ×8 at 0.2500 0.7500 0.2500; neighbours 12 Br at 3.84 Å
Na ×4 at 0.0000 0.0000 0.5000; neighbours 6 Br at 2.82 Å
Sc ×4 at 0.5000 0.0000 0.5000; neighbours 6 Br at 2.62 Å
Br ×24 at 0.2409 0.5000 0.5000; neighbours 1 Sc at 2.62 Å, 1 Na at 2.82 Å, 4 Rb at 3.84 Å
Volume 320.7 Å³ per formula unit, formation energy -1920 kJ/mol

### K4BeP2
Space group R-3m (No. 166), 21 atoms in the conventional cell
Cell: a = 5.519 Å, c = 25.000 Å
K ×6 at 0.3333 0.6667 0.2897; neighbours 3 P at 3.31 Å, 3 Be at 3.37 Å, 7 K at 3.78–4.21 Å
K ×6 at 0.6667 0.3333 0.1248; neighbours 4 P at 3.23–3.38 Å, 7 K at 3.78–4.21 Å
Be ×3 at 0.0000 0.0000 0.0000; neighbours 2 P at 1.98 Å, 6 K at 3.37 Å
P ×6 at 0.6667 0.3333 0.2540; neighbours 1 Be at 1.98 Å, 7 K at 3.23–3.38 Å
Volume 219.8 Å³ per formula unit, formation energy -327 kJ/mol

### Zr2TcPd
Space group Fm-3m (No. 225), 16 atoms in the conventional cell
Cell: a = 6.570 Å
Zr ×8 at 0.7500 0.7500 0.2500; neighbours 4 Pd at 2.85 Å, 4 Tc at 2.85 Å, 6 Zr at 3.29 Å
Tc ×4 at 0.5000 0.5000 0.0000; neighbours 8 Zr at 2.85 Å, 6 Pd at 3.29 Å
Pd ×4 at 0.5000 0.5000 0.5000; neighbours 8 Zr at 2.85 Å, 6 Tc at 3.29 Å
Volume 70.9 Å³ per formula unit, formation energy -215 kJ/mol

### TbNi4Cd
Space group F-43m (No. 216), 24 atoms in the conventional cell
Cell: a = 6.999 Å
Tb ×4 at 0.5000 0.5000 0.5000; neighbours 12 Ni at 2.90 Å, 4 Cd at 3.03 Å
Cd ×4 at 0.7500 0.2500 0.7500; neighbours 12 Ni at 2.90 Å, 4 Tb at 3.03 Å
Ni ×16 at 0.6241 0.6241 0.8759; neighbours 6 Ni at 2.46–2.49 Å, 3 Cd at 2.90 Å, 3 Tb at 2.90 Å
Volume 85.7 Å³ per formula unit, formation energy -211 kJ/mol

### Cr19O48
Space group P1 (No. 1), 67 atoms in the conventional cell
Cell: a = 4.882 Å, b = 10.144 Å, c = 17.136 Å, α = 90.58 °, β = 90.12 °, γ = 90.01 °
Cr: neighbours 4 to 6 O at 1.56–2.06 Å
O: neighbours 1 to 3 Cr at 1.56–2.06 Å
Volume 848.5 Å³ per formula unit, formation energy -10754 kJ/mol

### LiVBi
Space group F-43m (No. 216), 12 atoms in the conventional cell
Cell: a = 6.210 Å
Li ×4 at 0.0000 0.0000 0.0000; neighbours 4 Bi at 2.69 Å, 4 V at 2.69 Å
V ×4 at 0.7500 0.2500 0.7500; neighbours 4 Li at 2.69 Å, 6 Bi at 3.10 Å
Bi ×4 at 0.7500 0.7500 0.7500; neighbours 4 Li at 2.69 Å, 6 V at 3.10 Å
Volume 59.9 Å³ per formula unit, formation energy 64 kJ/mol

### Li4Ti15O32
Space group R32 (No. 155), 153 atoms in the conventional cell
Cell: a = 5.885 Å, c = 57.444 Å
Li ×6 at 0.6667 0.3333 0.9892; neighbours 4 O at 1.92–1.95 Å
Li ×6 at 0.6667 0.3333 0.9273; neighbours 4 O at 1.99 Å
Ti ×6 at 0.0000 0.0000 0.7484; neighbours 6 O at 1.90–2.03 Å
Ti ×18 at 0.1812 0.3210 0.9604; neighbours 6 O at 1.80–2.17 Å, 2 Ti at 2.84 Å
Ti ×18 at 0.0036 0.5479 0.8751; neighbours 6 O at 1.85–2.11 Å
Ti ×3 at 0.6667 0.3333 0.8333; neighbours 6 O at 1.95 Å
O ×18 at 0.3237 0.1553 0.9756; neighbours 2 Ti at 1.80–1.93 Å, 1 Li at 1.92 Å
O ×18 at 0.3743 0.1751 0.8553; neighbours 3 Ti at 1.86–2.11 Å
O ×6 at 0.0000 0.0000 0.6899; neighbours 1 Li at 1.95 Å, 3 Ti at 2.00 Å
O ×6 at 0.0000 0.0000 0.8083; neighbours 3 Ti at 1.95 Å
O ×6 at 0.6667 0.3333 0.8927; neighbours 1 Li at 1.99 Å, 3 Ti at 2.01 Å
O ×18 at 0.2948 0.1508 0.7283; neighbours 3 Ti at 1.90–2.17 Å, 1 Li at 2.00 Å
O ×18 at 0.1719 0.3720 0.8946; neighbours 3 Ti at 1.85–2.08 Å
O ×6 at 0.0000 0.0000 0.9421; neighbours 3 Ti at 1.95 Å
Volume 574.3 Å³ per formula unit, formation energy -15206 kJ/mol

### PrAgHg2
Space group Fm-3m (No. 225), 16 atoms in the conventional cell
Cell: a = 7.109 Å
Pr ×4 at 0.0000 0.0000 0.0000; neighbours 8 Hg at 3.08 Å, 6 Ag at 3.55 Å, 12 Pr at 5.03 Å
Ag ×4 at 0.5000 0.5000 0.5000; neighbours 8 Hg at 3.08 Å, 6 Pr at 3.55 Å
Hg ×8 at 0.7500 0.7500 0.2500; neighbours 4 Pr at 3.08 Å, 4 Ag at 3.08 Å
Volume 89.8 Å³ per formula unit, formation energy -185 kJ/mol